Isostructural MS2, M = La, Ce, Nd, Pm, Sm, Eu, Gd, Tb, Dy, Ho, Er, Tm, Yb and Lu, P4/nmm (No. 129) (computed, ±0.03 eV/atom)

compound  a (Å)  c (Å)  volume per formula unit (Å³)  M–S distance (Å)  formation energy from the elements (eV/atom)
LaS2      4.015  8.249  66.5                          2.93              -2.030
CeS2      3.971  8.119  64.0                          2.90              -2.014
NdS2      3.929  8.040  62.1                          2.87              -1.979
PmS2      3.912  8.005  61.2                          2.86              -1.996
SmS2      3.892  7.981  60.4                          2.84              -1.948
EuS2      3.864  8.052  60.1                          2.82              -1.639
GdS2      3.866  7.930  59.2                          2.83              -1.952
TbS2      3.848  7.877  58.3                          2.82              -1.947
DyS2      3.839  7.843  57.8                          2.81              -1.946
HoS2      3.826  7.816  57.2                          2.80              -1.942
ErS2      3.814  7.786  56.6                          2.79              -1.939
TmS2      3.797  7.778  56.1                          2.78              -1.899
YbS2      3.770  7.829  55.6                          2.76              -1.672
LuS2      3.778  7.723  55.1                          2.76              -1.866

---

Isostructural GSI, G = La, Ce, Pr and Nd, Pbca (No. 61) (±3 kJ/mol per atom)

| compound | a (Å) | b (Å) | c (Å) | G–S distance (Å) | formation energy from the elements (kJ/mol) |
| --- | --- | --- | --- | --- | --- |
| LaSI | 7.057 | 14.534 | 7.336 | 2.85 | -628 |
| CeSI | 7.019 | 14.271 | 7.300 | 2.82 | -617 |
| PrSI | 6.981 | 14.121 | 7.263 | 2.80 | -603 |
| NdSI | 6.957 | 14.080 | 7.220 | 2.79 | -601 |

---

Isostructural LSb2, L = La, Ce, Pr, Nd, Sm and Tb, Cmce (No. 64) (±5 kJ/mol per atom)

compound,a (Å),b (Å),c (Å),L–Sb distance (Å),energy of formation (kJ/mol)
LaSb2,6.285,6.156,18.523,3.19,-297
CeSb2,6.227,6.113,17.985,3.15,-294
PrSb2,6.206,6.087,18.113,3.14,-292
NdSb2,6.182,6.068,18.025,3.13,-289
SmSb2,6.144,6.037,17.879,3.11,-279
TbSb2,6.087,5.988,17.699,3.08,-266

---

Isostructural JSbTe, J = Ce, Pr, Nd and Sm, P4/nmm (No. 129) (±0.7 kcal/mol per atom)

compound,a (Å),c (Å),volume per formula unit (Å³),J–Te distance (Å),formation energy (kcal/mol)
CeSbTe,4.327,9.434,88.3,3.20,-99
PrSbTe,4.309,9.388,87.1,3.18,-98
NdSbTe,4.295,9.333,86.1,3.17,-97
SmSbTe,4.273,9.263,84.6,3.16,-95

---

Isostructural MScGe, M = La, Ce, Pr, Nd and Eu, I4/mmm (No. 139) (±0.05 eV per atom)

compound,a (Å),c (Å),volume per formula unit (Å³),M–Ge distance (Å),formation energy (eV per formula unit)
LaScGe,4.359,16.124,76.6,3.22,−2.37
CeScGe,4.315,15.965,74.3,3.18,−2.36
PrScGe,4.303,15.883,73.5,3.16,−2.43
NdScGe,4.285,15.812,72.6,3.15,−2.45
EuScGe,4.407,16.065,78.0,3.25,−2.11

---

Isostructural GScO3, G = Sm, Tb, Er, Tm and Lu, Pnma (No. 62) (±0.7 kcal/mol per atom)

| compound | a (Å) | b (Å) | c (Å) | G–O distance (Å) | formation energy (kcal/mol) |
| --- | --- | --- | --- | --- | --- |
| SmScO3 | 5.749 | 7.926 | 5.506 | 2.28 | -450 |
| TbScO3 | 5.715 | 7.889 | 5.439 | 2.24 | -453 |
| ErScO3 | 5.683 | 7.874 | 5.380 | 2.21 | -456 |
| TmScO3 | 5.667 | 7.872 | 5.363 | 2.19 | -455 |
| LuScO3 | 5.641 | 7.852 | 5.330 | 2.17 | -455 |